Relaxed crystal structure (computed, machine-learned potential, ±3 kJ/mol per atom)

W2CCl8
Space group Pbca (No. 61), 88 atoms in the conventional cell
Cell: a = 11.879 Å, b = 12.032 Å, c = 15.746 Å
W ×8 at 0.6298 0.2039 0.6777; neighbours 1 C at 1.96 Å, 5 Cl at 2.26–2.58 Å, 1 W at 2.57 Å
W ×8 at 0.4227 0.1989 0.6315; neighbours 1 C at 1.96 Å, 5 Cl at 2.26–2.56 Å, 1 W at 2.57 Å
C ×8 at 0.5559 0.2596 0.5746; neighbours 1 Cl at 1.66 Å, 2 W at 1.96 Å
Cl ×8 at 0.2352 0.1284 0.6914; neighbours 2 W at 2.56 Å
Cl ×8 at 0.4760 0.2527 0.7753; neighbours 2 W at 2.44–2.46 Å
Cl ×8 at 0.5191 0.0332 0.6891; neighbours 2 W at 2.45–2.47 Å
Cl ×8 at 0.7075 0.3724 0.7006; neighbours 1 W at 2.26 Å
Cl ×8 at 0.7622 0.1190 0.5980; neighbours 1 W at 2.26 Å
Cl ×8 at 0.3345 0.3625 0.6092; neighbours 1 W at 2.26 Å
Cl ×8 at 0.3781 0.0987 0.5145; neighbours 1 W at 2.27 Å
Cl ×8 at 0.5880 0.3263 0.4857; neighbours 1 C at 1.66 Å
Volume 281.3 Å³ per formula unit, formation energy −777 kJ/mol